# Crystal structures (calculated, ±3 kJ/mol per atom)

AgCe3SiS7
Space group P6_3 (No. 173), 24 atoms in the conventional cell
Cell: a = 10.288 Å, c = 5.724 Å
Ce ×6; neighbours 8 S at 2.87–3.07 Å
Si ×2; neighbours 4 S at 2.10–2.13 Å
Ag ×2; neighbours 3 S at 2.44 Å
S ×2; neighbours 1 Si at 2.10 Å, 3 Ce at 3.07 Å
S ×6; neighbours 1 Si at 2.13 Å, 3 Ce at 2.87–3.04 Å
S ×6; neighbours 1 Ag at 2.44 Å, 4 Ce at 2.91–3.05 Å
Volume 262.3 Å³ per formula unit, formation energy -2116 kJ/mol

K4Ag2Sn3S9O2
Space group P2_1 (No. 4), 80 atoms in the conventional cell
Cell: a = 7.617 Å, b = 26.846 Å, c = 10.569 Å, β = 102.78 °
K ×2; neighbours 6 S at 3.13–3.49 Å
K ×2; neighbours 4 O at 2.62–2.81 Å, 3 S at 3.07–3.20 Å
K ×2; neighbours 3 O at 2.65–2.89 Å, 4 S at 3.20–3.35 Å
K ×2; neighbours 3 O at 2.69–3.28 Å, 5 S at 3.09–3.47 Å
K ×2; neighbours 7 S at 3.15–3.68 Å
K ×2; neighbours 7 S at 3.19–3.66 Å
K ×2; neighbours 7 S at 3.22–3.78 Å
K ×2; neighbours 7 S at 3.16–3.52 Å
Ag ×2; neighbours 3 S at 2.49–2.57 Å, 1 O at 2.74 Å
Ag ×2; neighbours 2 S at 2.38–2.43 Å, 1 O at 2.61 Å
Ag ×2; neighbours 4 S at 2.55–2.59 Å
Ag ×2; neighbours 3 S at 2.50–2.58 Å
Sn ×2; neighbours 4 S at 2.34–2.48 Å
Sn ×2; neighbours 4 S at 2.35–2.49 Å
Sn ×2; neighbours 4 S at 2.35–2.44 Å
Sn ×2; neighbours 4 S at 2.33–2.53 Å
Sn ×2; neighbours 4 S at 2.32–2.45 Å
Sn ×2; neighbours 4 S at 2.32–2.48 Å
S ×2; neighbours 2 Sn at 2.44–2.48 Å, 3 K at 3.20–3.36 Å
S ×2; neighbours 2 Sn at 2.42–2.49 Å, 3 K at 3.35–3.49 Å
S ×2; neighbours 2 Sn at 2.40–2.45 Å, 3 K at 3.32–3.66 Å
S ×2; neighbours 2 Sn at 2.36–2.48 Å, 3 K at 3.27–3.78 Å
S ×2; neighbours 1 Sn at 2.32 Å, 1 Ag at 2.55 Å, 3 K at 3.15–3.32 Å
S ×2; neighbours 1 Sn at 2.34 Å, 1 Ag at 2.50 Å, 3 K at 3.28–3.34 Å
S ×2; neighbours 1 Sn at 2.34 Å, 1 Ag at 2.54 Å, 2 K at 3.09–3.19 Å
S ×2; neighbours 1 Sn at 2.35 Å, 1 Ag at 2.43 Å, 2 K at 3.23–3.32 Å
S ×2; neighbours 1 Sn at 2.35 Å, 1 Ag at 2.59 Å, 4 K at 3.07–3.29 Å
S ×2; neighbours 1 Sn at 2.33 Å, 1 Ag at 2.58 Å, 4 K at 3.18–3.47 Å
S ×2; neighbours 1 Sn at 2.35 Å, 2 Ag at 2.57–2.59 Å, 2 K at 3.20–3.27 Å
S ×2; neighbours 1 O at 1.53 Å, 1 Sn at 2.53 Å
S ×2; neighbours 1 Sn at 2.34 Å, 1 Ag at 2.55 Å, 3 K at 3.13–3.22 Å
S ×2; neighbours 1 Sn at 2.35 Å, 1 Ag at 2.50 Å, 3 K at 3.17–3.34 Å
S ×2; neighbours 2 Sn at 2.43 Å, 2 K at 3.22–3.49 Å
S ×2; neighbours 2 Sn at 2.42–2.45 Å, 2 K at 3.32–3.50 Å
S ×2; neighbours 1 Sn at 2.37 Å, 1 Ag at 2.38 Å, 2 K at 3.16–3.22 Å
S ×2; neighbours 1 Sn at 2.32 Å, 1 Ag at 2.49 Å, 2 K at 3.18–3.26 Å
O ×2; neighbours 1 S at 1.53 Å, 2 K at 2.68 Å
O ×2; neighbours 2 O at 1.35 Å, 3 K at 2.77–2.89 Å
O ×2; neighbours 1 O at 1.35 Å, 3 K at 2.62–3.28 Å, 1 Ag at 2.74 Å
O ×2; neighbours 1 O at 1.36 Å, 1 Ag at 2.61 Å, 2 K at 2.64–2.76 Å
Volume 526.9 Å³ per formula unit, formation energy -1456 kJ/mol